Crystal structures of CeYFe17 (calculated, ±3 kcal/mol)

A) R3m, 259.4 Å³ per formula unit, relative energy 0.0 kcal/mol
   Ce: 19 Fe at 3.02–3.29 Å, 4 Y at 3.97–4.91 Å
   Y: 19 Fe at 3.01–3.26 Å, 4 Ce at 3.97–4.91 Å
   Fe: 9 Fe at 2.45–2.65 Å, 1 Ce at 3.07 Å, 2 Y at 3.18–3.24 Å
   Fe: 9 Fe at 2.46–2.65 Å, 1 Y at 3.09 Å, 2 Ce at 3.19–3.24 Å
   Fe: 11 Fe at 2.44–3.51 Å, 1 Y at 3.01 Å, 1 Ce at 3.02 Å
   Fe: 10 Fe at 2.44–2.61 Å, 1 Y at 3.26 Å, 1 Ce at 3.29 Å
   Fe: 13 Fe at 2.39–2.77 Å, 1 Ce at 3.06 Å
   Fe: 13 Fe at 2.39–2.76 Å, 1 Y at 3.04 Å
B) P6_3/mmc, 259.5 Å³ per formula unit, relative energy 0.2 kcal/mol
   Ce: 20 Fe at 2.96–3.21 Å, 3 Y at 4.91 Å
   Y: 18 Fe at 2.99–3.28 Å, 2 Y at 4.15 Å, 3 Ce at 4.91 Å
   Fe: 13 Fe at 2.37–2.77 Å, 1 Ce at 2.96 Å
   Fe: 9 Fe at 2.45–2.67 Å, 2 Y at 3.12–3.28 Å, 1 Ce at 3.14 Å
   Fe: 10 Fe at 2.46–2.61 Å, 2 Ce at 3.21 Å
   Fe: 11 Fe at 2.44–3.50 Å, 1 Y at 2.99 Å, 1 Ce at 3.04 Å


Crystal structures of CeZr2O6 (±1.4 kcal/mol)

a) Immm, 104.0 Å³ per formula unit, relative energy 1.1 kcal/mol; a = 3.674 Å, b = 5.176 Å, c = 10.934 Å
   Ce (0.500, 0.500, 0.000): 8 O at 2.29–2.31 Å
   Zr (0.500, 0.500, 0.669): 8 O at 2.18–2.23 Å
   O (0.500, 0.737, 0.500): 2 Zr at 2.22 Å, 2 Ce at 2.29 Å
   O (0.000, 0.257, 0.673): 3 Zr at 2.18–2.23 Å, 1 Ce at 2.31 Å

b) P-3m1, 104.0 Å³ per formula unit, relative energy 0.0 kcal/mol; a = 3.675 Å, c = 8.897 Å
   Ce (0.000, 0.000, 0.000): 8 O at 2.28–2.36 Å
   Zr (0.333, 0.667, 0.658): 8 O at 2.13–2.23 Å
   O (0.000, 0.000, 0.265): 3 Zr at 2.23 Å, 1 Ce at 2.36 Å
   O (0.333, 0.667, 0.906): 1 Zr at 2.20 Å, 3 Ce at 2.28 Å
   O (0.667, 0.333, 0.581): 4 Zr at 2.13–2.23 Å


Crystal structures of CeZr3O8 (±1.9 kcal/mol)

A) C2/c, 139.0 Å³ per formula unit, relative energy 0.0 kcal/mol
   Ce: 8 O at 2.27–2.33 Å
   Zr: 8 O at 2.04–2.56 Å
   O: 2 to 4 Zr at 2.04–2.56 Å, 0 to 2 Ce at 2.27–2.33 Å

B) P1, 147.3 Å³ per formula unit, relative energy 4.8 kcal/mol
   Ce: 7 O at 2.16–2.39 Å
   Zr: 7 O at 2.04–2.36 Å
   O: 2 to 3 Zr at 2.04–2.36 Å, 0 to 1 Ce at 2.16–2.39 Å

C) Amm2, 138.4 Å³ per formula unit, relative energy 3.5 kcal/mol
   Ce: 8 O at 2.20–2.44 Å
   Zr: 8 O at 2.09–2.42 Å
   O: 0 to 2 Ce at 2.20–2.44 Å, 2 to 4 Zr at 2.09–2.42 Å